## Crystal structures (calculated, ±5 kJ/mol per atom)

Ca10InNb5O24
Space group P1 (No. 1), 40 atoms in the conventional cell
Cell: a = 7.959 Å, b = 7.963 Å, c = 9.676 Å, α = 113.14 °, β = 113.31 °, γ = 92.27 °
Ca ×1 at 0.2534 0.7556 0.5059
Ca ×1 at 0.0018 0.9993 0.0017
Ca ×1 at 0.8598 0.4152 0.2609
Ca ×1 at 0.3543 0.9043 0.2411
Ca ×1 at 0.1574 0.1090 0.7470
Ca ×1 at 0.6535 0.5954 0.7384
Ca ×1 at 0.6564 0.1080 0.7626
Ca ×1 at 0.1328 0.5801 0.7349
Ca ×1 at 0.3501 0.4066 0.2651
Ca ×1 at 0.8333 0.8927 0.2493
Nb ×1 at 0.4984 0.0124 0.9976
Nb ×1 at 0.9912 0.5085 0.0049
Nb ×1 at 0.7548 0.7598 0.5041
Nb ×1 at 0.2458 0.2360 0.4947
Nb ×1 at 0.4876 0.5095 0.0001
In ×1 at 0.7489 0.2465 0.4954
O ×1 at 0.7014 0.1461 0.2382
O ×1 at 0.1880 0.6480 0.2270
O ×1 at 0.8957 0.9432 0.7269
O ×1 at 0.4133 0.4481 0.7640
O ×1 at 0.8203 0.3465 0.7576
O ×1 at 0.2954 0.8588 0.7794
O ×1 at 0.5882 0.5557 0.2347
O ×1 at 0.1057 0.0444 0.2745
O ×1 at 0.0377 0.2286 0.5591
O ×1 at 0.5366 0.7008 0.5319
O ×1 at 0.4829 0.7678 0.0536
O ×1 at 0.9676 0.2930 0.0477
O ×1 at 0.4707 0.2806 0.4616
O ×1 at 0.9489 0.7631 0.4312
O ×1 at 0.0270 0.7014 0.9388
O ×1 at 0.5245 0.2309 0.9549
O ×1 at 0.8263 0.5326 0.5378
O ×1 at 0.3431 0.0651 0.5879
O ×1 at 0.3176 0.0892 0.0855
O ×1 at 0.7733 0.5756 0.0443
O ×1 at 0.6632 0.9537 0.4311
O ×1 at 0.1737 0.4492 0.4512
O ×1 at 0.2327 0.4250 0.9492
O ×1 at 0.6867 0.9135 0.9282
Volume 503.9 Å³ per formula unit, formation energy −12228 kJ/mol

Na6La2Y2Si3S3O24
Space group P1 (No. 1), 120 atoms in the conventional cell
Cell: a = 9.129 Å, b = 9.176 Å, c = 22.749 Å, α = 88.13 °, β = 88.41 °, γ = 61.34 °
Na: neighbours 5 to 8 O at 2.11–3.04 Å
La: neighbours 7 to 9 O at 2.25–3.15 Å
Y: neighbours 6 to 7 O at 2.11–2.71 Å
Si: neighbours 4 O at 1.59–1.68 Å
S: neighbours 4 O at 1.44–1.50 Å
O: neighbours 0 to 1 Si at 1.59–1.68 Å, 0 to 2 Y at 2.11–2.71 Å, 0 to 4 Na at 2.11–3.04 Å, 0 to 1 S at 1.44–1.50 Å, 0 to 2 La at 2.25–3.15 Å
Volume 557.0 Å³ per formula unit, formation energy −10574 kJ/mol

TmCo2
Space group Fd-3m (No. 227), 24 atoms in the conventional cell, origin choice 2
Cell: a = 7.121 Å
Tm ×8 at 0.8750 0.8750 0.8750
Co ×16 at 0.5000 0.0000 0.0000
Volume 45.1 Å³ per formula unit, formation energy −71 kJ/mol

Si2N2Se
Space group Cmc2_1 (No. 36), 20 atoms in the conventional cell
Cell: a = 10.690 Å, b = 5.549 Å, c = 4.859 Å
Si ×8 at 0.3124 0.3536 0.4095
Se ×4 at 0.0000 0.2812 0.7634
N ×8 at 0.2783 0.3720 0.7556
Volume 72.0 Å³ per formula unit, formation energy −451 kJ/mol

Na4ZrMo4O16
Space group I4_1/a (No. 88), 100 atoms in the conventional cell, origin choice 2
Cell: a = 11.015 Å, c = 11.531 Å
Na ×16 at 0.1120 0.9760 0.6525
Zr ×4 at 0.5000 0.7500 0.6250
Mo ×16 at 0.6796 0.1646 0.1271
O ×16 at 0.8257 0.4569 0.4687
O ×16 at 0.9210 0.9195 0.9435
O ×16 at 0.4553 0.8979 0.2995
O ×16 at 0.4434 0.8628 0.7732
Volume 349.7 Å³ per formula unit, formation energy −5619 kJ/mol

YErAl6
Space group R3m (No. 160), 72 atoms in the conventional cell
Cell: a = 6.128 Å, c = 41.980 Å
Y ×3 at 0.6667 0.3333 0.4422
Y ×3 at 0.3333 0.6667 0.5578
Y ×3 at 0.0000 0.0000 0.3910
Er ×3 at 0.6667 0.3333 0.3334
Er ×3 at 0.0000 0.0000 0.5000
Er ×3 at 0.0000 0.0000 0.6089
Al ×9 at 0.8154 0.6307 0.5552
Al ×9 at 0.4809 0.9619 0.3881
Al ×9 at 0.5184 0.0369 0.6118
Al ×9 at 0.1856 0.3713 0.4451
Al ×9 at 0.8345 0.1655 0.6664
Al ×9 at 0.5005 0.4995 0.5001
Volume 151.7 Å³ per formula unit, formation energy −364 kJ/mol

MgMn4O6
Space group P1 (No. 1), 11 atoms in the conventional cell
Cell: a = 5.189 Å, b = 5.205 Å, c = 5.645 Å, α = 113.39 °, β = 90.39 °, γ = 119.68 °
Mg ×1 at 0.6944 0.3994 0.1142
Mn ×1 at 0.9624 0.9425 0.9200
Mn ×1 at 0.3352 0.6801 0.0297
Mn ×1 at 0.5096 0.0322 0.5465
Mn ×1 at 0.1614 0.3266 0.4959
O ×1 at 0.1089 0.8376 0.2459
O ×1 at 0.5314 0.4936 0.7777
O ×1 at 0.3231 0.8926 0.8268
O ×1 at 0.7876 0.1592 0.2662
O ×1 at 0.3939 0.5092 0.2693
O ×1 at 0.9421 0.2270 0.7578
Volume 117.6 Å³ per formula unit, formation energy −2296 kJ/mol

SmYCo10
Space group Pmmm (No. 47), 12 atoms in the conventional cell
Cell: a = 3.940 Å, b = 4.949 Å, c = 8.574 Å
Sm ×1 at 0.5000 0.0000 0.5000
Y ×1 at 0.5000 0.5000 0.0000
Co ×2 at 0.5000 0.0000 0.8339
Co ×2 at 0.5000 0.5000 0.3326
Co ×1 at 0.0000 0.0000 0.0000
Co ×1 at 0.0000 0.5000 0.5000
Co ×4 at 0.0000 0.2517 0.7523
Volume 167.2 Å³ per formula unit, formation energy −112 kJ/mol